PbVO3 polymorphs (computed, ±3 kJ/mol)

A) Pm-3m, 57.3 Å³ per formula unit, energy above the lowest 26.7 kJ/mol; a = 3.855 Å
   V (0.500, 0.500, 0.500): 6 O at 1.93 Å
   Pb (0.000, 0.000, 0.000): 12 O at 2.73 Å
   O (0.000, 0.500, 0.500): 2 V at 1.93 Å, 4 Pb at 2.73 Å
B) P4mm, 67.2 Å³ per formula unit, energy above the lowest 0.0 kJ/mol; a = 3.790 Å, c = 4.676 Å
   V (0.500, 0.500, 0.568): 5 O at 1.64–1.98 Å
   Pb (0.000, 0.000, 0.998): 8 O at 2.37–2.87 Å
   O (0.500, 0.500, 0.218): 1 V at 1.64 Å, 4 Pb at 2.87 Å
   O (0.000, 0.500, 0.694): 2 V at 1.98 Å, 2 Pb at 2.37 Å

Crystal structures (±1.2 kcal/mol per atom)

### PbV2N4
Space group R3 (No. 146), 252 atoms in the conventional cell
Cell: a = 14.873 Å, c = 18.201 Å
V ×9 at 0.7705 0.7953 0.5898; neighbours 5 N at 1.78–2.78 Å
V ×9 at 0.5377 0.3144 0.6076; neighbours 5 N at 1.78–2.79 Å
V ×9 at 0.8752 0.7756 0.9829; neighbours 5 N at 1.77–2.79 Å
V ×9 at 0.1536 0.7836 0.4898; neighbours 4 N at 1.77–1.86 Å
V ×9 at 0.9020 0.5387 0.7437; neighbours 4 N at 1.75–1.85 Å
V ×9 at 0.1313 0.0222 0.7278; neighbours 4 N at 1.77–1.88 Å
V ×9 at 0.7907 0.5557 0.3530; neighbours 4 N at 1.77–1.87 Å
V ×9 at 0.5098 0.5497 0.8462; neighbours 5 N at 1.78–2.77 Å
Pb ×9 at 0.1392 0.7838 0.8211; neighbours 3 N at 2.44–2.48 Å
Pb ×3 at 0.6667 0.3333 0.7938; neighbours 3 N at 2.47 Å
Pb ×9 at 0.7593 0.0025 0.6251; neighbours 6 N at 2.51–2.73 Å
Pb ×3 at 0.6667 0.3333 0.4553; neighbours 6 N at 2.67 Å
Pb ×9 at 0.9210 0.3277 0.7085; neighbours 7 N at 2.49–3.11 Å
Pb ×3 at 0.0000 0.0000 0.8795; neighbours 6 N at 2.53–2.72 Å
N ×9 at 0.7564 0.8808 0.5200; neighbours 2 V at 1.77–1.88 Å, 1 Pb at 2.62 Å
N ×9 at 0.6528 0.4328 0.5727; neighbours 3 V at 1.78–2.77 Å, 1 Pb at 2.67 Å
N ×9 at 0.7763 0.6368 0.9967; neighbours 2 V at 1.79–1.86 Å, 2 Pb at 2.68–3.11 Å
N ×9 at 0.1486 0.7173 0.5776; neighbours 2 V at 1.77–1.86 Å, 1 Pb at 2.73 Å
N ×9 at 0.9135 0.4554 0.8139; neighbours 3 V at 1.78–2.78 Å, 1 Pb at 2.74 Å
N ×9 at 0.0150 0.8988 0.7600; neighbours 2 V at 1.77–1.88 Å, 1 Pb at 2.72 Å
N ×9 at 0.8872 0.6962 0.3371; neighbours 3 V at 1.75–2.79 Å, 1 Pb at 2.73 Å
N ×9 at 0.5187 0.6174 0.7573; neighbours 3 V at 1.77–2.79 Å, 1 Pb at 2.64 Å
N ×9 at 0.8967 0.8512 0.6293; neighbours 2 V at 1.78–1.82 Å, 1 Pb at 2.51 Å
N ×9 at 0.0900 0.6204 0.8880; neighbours 2 V at 1.82–1.86 Å, 2 Pb at 2.48–2.73 Å
N ×9 at 0.3009 0.4897 0.7263; neighbours 2 V at 1.84 Å, 2 Pb at 2.46–2.68 Å
N ×9 at 0.0427 0.6973 0.4308; neighbours 2 V at 1.84 Å, 2 Pb at 2.44–2.73 Å
N ×9 at 0.7686 0.4772 0.7072; neighbours 2 V at 1.84 Å, 2 Pb at 2.47–2.74 Å
N ×9 at 0.5848 0.7249 0.4421; neighbours 2 V at 1.81 Å, 1 Pb at 2.49 Å
N ×9 at 0.3620 0.8257 0.6159; neighbours 2 V at 1.79–1.82 Å, 1 Pb at 2.53 Å
N ×9 at 0.6110 0.6225 0.9101; neighbours 2 V at 1.78–1.83 Å, 1 Pb at 2.53 Å
Volume 96.9 Å³ per formula unit, formation energy -28 kcal/mol

### Fe3Ni3Ge2
Space group Cm (No. 8), 16 atoms in the conventional cell
Cell: a = 8.242 Å, b = 3.523 Å, c = 7.176 Å, β = 115.91 °
Fe ×2 at 0.2482 0.5000 0.1286; neighbours 5 Fe at 2.49–3.52 Å, 6 Ni at 2.54–2.57 Å, 4 Ge at 2.57–2.60 Å
Fe ×2 at 0.7507 0.0000 0.6202; neighbours 5 Fe at 2.49–3.52 Å, 6 Ni at 2.54–2.60 Å, 4 Ge at 2.54–2.58 Å
Fe ×2 at 0.2487 0.0000 0.3734; neighbours 6 Fe at 2.49–3.52 Å, 4 Ni at 2.56–2.61 Å, 4 Ge at 2.57–2.59 Å
Ni ×2 at 0.7526 0.5000 0.8763; neighbours 4 Ge at 2.52–2.61 Å, 4 Fe at 2.54 Å, 4 Ni at 2.55–2.58 Å
Ni ×2 at 0.4966 0.0000 0.2488; neighbours 4 Ge at 2.52 Å, 1 Ni at 2.55 Å, 7 Fe at 2.55–2.57 Å
Ni ×2 at 0.5034 0.0000 0.7523; neighbours 4 Ge at 2.51 Å, 3 Ni at 2.55–2.58 Å, 5 Fe at 2.57–2.61 Å
Ge ×2 at 0.9964 0.0000 0.9975; neighbours 7 Ni at 2.51–2.61 Å, 5 Fe at 2.57–2.60 Å
Ge ×2 at 0.5031 0.5000 0.5029; neighbours 5 Ni at 2.51–2.57 Å, 7 Fe at 2.54–2.59 Å
Volume 93.7 Å³ per formula unit, formation energy -29 kcal/mol

### Mg6FeSnO8
Space group Pmm2 (No. 25), 16 atoms in the conventional cell
Cell: a = 4.209 Å, b = 8.241 Å, c = 4.976 Å
Mg ×1 at 0.0000 0.0000 0.5257; neighbours 5 O at 2.10–2.13 Å
Mg ×1 at 0.0000 0.5000 0.5382; neighbours 5 O at 2.01–2.14 Å
Mg ×2 at 0.5000 0.2488 0.5316; neighbours 5 O at 2.07–2.15 Å
Mg ×2 at 0.0000 0.2398 0.0308; neighbours 5 O at 2.02–2.19 Å
Fe ×1 at 0.5000 0.0000 0.0194; neighbours 5 O at 1.96–2.22 Å
Sn ×1 at 0.5000 0.5000 0.0353; neighbours 6 O at 2.08–2.89 Å
O ×2 at 0.5000 0.2339 0.9459; neighbours 1 Fe at 1.96 Å, 3 Mg at 2.07–2.15 Å, 1 Sn at 2.24 Å
O ×2 at 0.0000 0.2524 0.4473; neighbours 5 Mg at 2.08–2.15 Å
O ×1 at 0.5000 0.0000 0.4646; neighbours 4 Mg at 2.08–2.13 Å, 1 Fe at 2.22 Å
O ×1 at 0.5000 0.5000 0.6170; neighbours 2 Sn at 2.08–2.89 Å, 4 Mg at 2.11–2.14 Å
O ×1 at 0.0000 0.0000 0.9480; neighbours 3 Mg at 2.02–2.10 Å, 2 Fe at 2.13 Å
O ×1 at 0.0000 0.5000 0.9417; neighbours 3 Mg at 2.01–2.19 Å, 2 Sn at 2.16 Å
Volume 172.6 Å³ per formula unit, formation energy -910 kcal/mol

### TlBa2Mn2AlO7
Space group P1 (No. 1), 13 atoms in the conventional cell
Cell: a = 3.808 Å, b = 3.821 Å, c = 13.754 Å, α = 95.00 °, β = 95.70 °, γ = 90.09 °
Ba ×1 at 0.4658 0.3973 0.8214; neighbours 7 O at 2.59–3.48 Å
Ba ×1 at 0.5990 0.5152 0.1793; neighbours 7 O at 2.59–3.36 Å
Mn ×1 at 0.9036 0.7769 0.6486; neighbours 4 O at 1.82–1.93 Å
Mn ×1 at 0.2060 0.0665 0.3506; neighbours 4 O at 1.82–1.93 Å
Al ×1 at 0.3530 0.6098 0.5003; neighbours 6 O at 1.91–1.95 Å
Tl ×1 at 0.0303 0.0313 0.0005; neighbours 5 O at 2.32–3.13 Å
O ×1 at 0.9525 0.8981 0.7845; neighbours 1 Mn at 1.88 Å, 4 Ba at 2.71–2.78 Å, 1 Tl at 2.95 Å
O ×1 at 0.4007 0.6967 0.6412; neighbours 1 Al at 1.93 Å, 2 Mn at 1.93 Å, 2 Ba at 2.81–3.48 Å
O ×1 at 0.8557 0.6229 0.5189; neighbours 1 Mn at 1.82 Å, 2 Al at 1.91–1.94 Å
O ×1 at 0.2696 0.5695 0.3589; neighbours 2 Mn at 1.93 Å, 1 Al at 1.93 Å, 2 Ba at 2.87–3.36 Å
O ×1 at 0.5284 0.6845 0.0003; neighbours 3 Tl at 2.32–3.13 Å, 2 Ba at 2.59 Å
O ×1 at 0.3408 0.1094 0.4815; neighbours 1 Mn at 1.82 Å, 2 Al at 1.91–1.95 Å
O ×1 at 0.0948 0.0218 0.2139; neighbours 1 Mn at 1.88 Å, 4 Ba at 2.68–2.79 Å, 1 Tl at 2.92 Å
Volume 198.4 Å³ per formula unit, formation energy -687 kcal/mol

Crystal structure (±3 kJ/mol per atom)

### Pb5V3O12F
Space group P6_3/m (No. 176), 42 atoms in the conventional cell
Cell: a = 9.998 Å, c = 7.229 Å
V ×6; neighbours 4 O at 1.70–1.73 Å
Pb ×4; neighbours 9 O at 2.42–2.91 Å
Pb ×6; neighbours 6 O at 2.35–2.97 Å, 2 F at 2.91 Å
O ×6; neighbours 1 V at 1.73 Å, 3 Pb at 2.42–2.97 Å
O ×6; neighbours 1 V at 1.72 Å, 3 Pb at 2.35–2.78 Å
O ×12; neighbours 1 V at 1.70 Å, 3 Pb at 2.55–2.91 Å
F ×2; neighbours 6 Pb at 2.91 Å
Volume 312.9 Å³ per formula unit, formation energy -3942 kJ/mol

Pb2V3O9 polymorphs (±7 meV/atom)

a) P-1, 187.3 Å³ per formula unit, energy above the lowest 0 meV/atom; a = 7.373 Å, b = 8.943 Å, c = 12.337 Å, α = 70.2 °, β = 87.5 °, γ = 78.4 °
   V: 4 to 6 O at 1.64–2.23 Å
   Pb: 7 to 9 O at 2.35–3.02 Å
   O: 1 to 2 V at 1.64–2.23 Å, 0 to 3 Pb at 2.35–3.02 Å
b) P1, 187.2 Å³ per formula unit, energy above the lowest 0 meV/atom; a = 6.951 Å, b = 7.373 Å, c = 8.942 Å, α = 101.6 °, β = 103.6 °, γ = 116.2 °
   V: 4 to 6 O at 1.64–2.23 Å
   Pb: 7 to 9 O at 2.35–2.99 Å
   O: 1 to 2 V at 1.64–2.23 Å, 0 to 3 Pb at 2.35–2.99 Å

Pb5V3O12F polymorphs (±14 kJ/mol)

1) P6_3/m, 312.9 Å³ per formula unit, relative energy 2.5 kJ/mol; a = 9.998 Å, c = 7.229 Å
   V (0.616, 0.596, 0.250): 4 O at 1.70–1.73 Å
   Pb (0.333, 0.667, 0.007): 9 O at 2.42–2.91 Å
   Pb (0.990, 0.767, 0.250): 6 O at 2.35–2.97 Å, 2 F at 2.91 Å
   O (0.510, 0.690, 0.250): 1 V at 1.73 Å, 3 Pb at 2.42–2.97 Å
   O (0.500, 0.398, 0.250): 1 V at 1.72 Å, 3 Pb at 2.35–2.78 Å
   O (0.736, 0.649, 0.064): 1 V at 1.70 Å, 3 Pb at 2.55–2.91 Å
   F (0.000, 0.000, 0.000): 6 Pb at 2.91 Å
2) P6_3/m, 326.9 Å³ per formula unit, relative energy 0.0 kJ/mol; a = 10.107 Å, c = 7.390 Å
   V (0.026, 0.625, 0.250): 4 O at 1.71–1.73 Å
   Pb (0.667, 0.333, 0.009): 9 O at 2.47–2.99 Å
   Pb (0.241, 0.993, 0.250): 6 O at 2.41–3.02 Å, 1 F at 2.47 Å
   O (0.493, 0.323, 0.250): 1 V at 1.73 Å, 3 Pb at 2.47–3.02 Å
   O (0.120, 0.522, 0.250): 1 V at 1.72 Å, 3 Pb at 2.41–2.70 Å
   O (0.089, 0.745, 0.067): 1 V at 1.71 Å, 3 Pb at 2.55–2.99 Å
   F (0.000, 0.000, 0.250): 3 Pb at 2.47 Å

Pb3V2O8 polymorphs (±7 meV/atom)

A) C2, 192.2 Å³ per formula unit, energy above the lowest 0 meV/atom; a = 9.314 Å, b = 6.203 Å, c = 7.443 Å, β = 116.7 °
   V (0.908, 0.495, 0.704): 4 O at 1.71–1.74 Å
   Pb (0.279, 0.447, 0.883): 7 O at 2.38–3.02 Å
   Pb (0.000, 0.993, 0.500): 8 O at 2.42–2.78 Å
   O (0.773, 0.445, 0.460): 1 V at 1.71 Å, 2 Pb at 2.38–2.71 Å
   O (0.797, 0.552, 0.829): 1 V at 1.71 Å, 3 Pb at 2.50–2.78 Å
   O (0.043, 0.702, 0.735): 1 V at 1.74 Å, 3 Pb at 2.42–2.98 Å
   O (0.971, 0.273, 0.201): 1 V at 1.72 Å, 3 Pb at 2.38–3.02 Å
B) R-3m, 184.8 Å³ per formula unit, energy above the lowest 20 meV/atom; a = 5.650 Å, c = 20.048 Å
   V (0.667, 0.333, 0.738): 4 O at 1.69–1.72 Å
   Pb (0.333, 0.667, 0.868): 10 O at 2.40–2.90 Å
   Pb (0.333, 0.667, 0.667): 6 O at 2.59 Å
   O (0.333, 0.667, 0.987): 1 V at 1.69 Å, 1 Pb at 2.40 Å
   O (0.501, 0.499, 0.767): 1 V at 1.72 Å, 4 Pb at 2.59–2.90 Å
C) P2_1/c, 196.6 Å³ per formula unit, energy above the lowest 1 meV/atom; a = 7.433 Å, b = 6.250 Å, c = 9.328 Å, β = 114.9 °
   V (0.294, 0.519, 0.596): 4 O at 1.69–1.74 Å
   Pb (0.114, 0.095, 0.710): 6 O at 2.33–3.06 Å
   Pb (0.500, 0.500, 0.000): 8 O at 2.56–2.80 Å
   O (0.535, 0.543, 0.725): 1 V at 1.69 Å, 2 Pb at 2.44–2.70 Å
   O (0.165, 0.474, 0.711): 1 V at 1.74 Å, 3 Pb at 2.40–2.80 Å
   O (0.251, 0.297, 0.473): 1 V at 1.74 Å, 3 Pb at 2.33–3.06 Å
   O (0.222, 0.760, 0.979): 1 V at 1.70 Å, 2 Pb at 2.57–2.59 Å